Median bond lengths in relaxed crystals (computed, from a machine-learned potential)

Na(I)–Cl: neighbours 6; average length, median 2.75 Å; average length, middle 80% 2.65–2.92 Å; crystals 65; example Na3Nd5Cl18. Na(I)–Cl: neighbours 12; average length, median 3.48 Å; average length, middle 80% 3.44–3.50 Å; crystals 4; example Na3AlCl6.

* * *

Na2LiCl3 polymorphs (±7 meV/atom)

1) P4/mmm, 120.5 Å³ per formula unit, relative energy 3 meV/atom
   Na: 6 Cl at 2.68–2.82 Å
   Li: 6 Cl at 2.55–2.75 Å
   Cl: 0 to 4 Li at 2.55–2.75 Å, 2 to 6 Na at 2.68–2.82 Å
2) I4/mmm, 120.2 Å³ per formula unit, relative energy 0 meV/atom
   Na: 6 Cl at 2.68–2.80 Å
   Li: 6 Cl at 2.60–2.73 Å
   Cl: 1 to 4 Li at 2.60–2.73 Å, 2 to 5 Na at 2.68–2.80 Å

* * *

Mixtures of solids and their lowest-energy products at 0 K

NaCl + NiCl2: no products of lower energy found
Lu2S3 + Y2S3: no products of lower energy found
BeBr2 + W: no products of lower energy found
SrCl2 + V: no products of lower energy found
TaCl5 + PCl5 → TaPCl10   -67 ± 8 kJ/mol
3 VF5 + 5 La → 3 V + 5 LaF3   -4098 ± 40 kJ/mol
2 PuTe2 + Cd → CdTe + Pu2Te3   -59 ± 30 kJ/mol
GaF3 + PrF3: no products of lower energy found
K2Te + Cd: no products of lower energy found
Tb2S3 + Rb2S → 2 RbTbS2   -145 ± 18 kJ/mol

* * *

NaClO2 polymorphs (±0.6 kcal/mol)

A) C2/c, 58.6 Å³ per formula unit, relative energy 0.0 kcal/mol; a = 6.504 Å, b = 6.395 Å, c = 6.377 Å, β = 118.0 °
   Na (0.500, 0.131, 0.750): 6 O at 2.39–2.49 Å, 6 Cl at 3.06–3.48 Å
   Cl (0.500, 0.348, 0.250): 2 O at 1.57 Å, 6 Na at 3.06–3.48 Å
   O (0.361, 0.204, 0.339): 1 Cl at 1.57 Å, 3 Na at 2.39–2.49 Å

B) Pmn2_1, 57.5 Å³ per formula unit, relative energy 1.8 kcal/mol; a = 5.586 Å, b = 3.468 Å, c = 5.936 Å
   Na (0.000, 0.301, 0.941): 6 O at 2.38–2.54 Å, 6 Cl at 2.97–3.44 Å
   Cl (0.000, 0.122, 0.451): 2 O at 1.57 Å, 6 Na at 2.97–3.44 Å
   O (0.228, 0.223, 0.308): 1 Cl at 1.57 Å, 3 Na at 2.38–2.54 Å